Crystal structures (calculated, from a machine-learned potential, ±1.2 kcal/mol per atom)

LiCo3FeO8
Space group R-3m (No. 166), 39 atoms in the conventional cell
Cell: a = 5.579 Å, c = 14.227 Å
Li ×3 at 0.6667 0.3333 0.8333; neighbours 6 O at 2.13 Å
Fe ×3 at 0.3333 0.6667 0.6667; neighbours 6 O at 1.88 Å
Co ×9 at 0.8333 0.6667 0.6667; neighbours 6 O at 1.86–1.88 Å
O ×18 at 0.3332 0.1666 0.9313; neighbours 1 Fe at 1.88 Å, 2 Co at 1.88 Å, 1 Li at 2.13 Å
O ×6 at 0.0000 0.0000 0.7315; neighbours 3 Co at 1.86 Å
Volume 127.8 Å³ per formula unit, formation energy -376 kcal/mol
Same arrangement of atoms: LiCo3NiO8, MgCo3TiO8, MgCo3CrO8, MgCo3NiO8

EuHg2In
Space group Fm-3m (No. 225), 16 atoms in the conventional cell
Cell: a = 7.335 Å
Eu ×4 at 0.0000 0.0000 0.0000; neighbours 8 Hg at 3.18 Å, 6 In at 3.67 Å
In ×4 at 0.5000 0.0000 0.0000; neighbours 8 Hg at 3.18 Å, 6 Eu at 3.67 Å
Hg ×8 at 0.7500 0.7500 0.7500; neighbours 4 In at 3.18 Å, 4 Eu at 3.18 Å
Volume 98.6 Å³ per formula unit, formation energy -49 kcal/mol
Same arrangement of atoms: CaHoZn2, Be2PdCu

Tm
Space group Fm-3m (No. 225), 4 atoms in the conventional cell
Cell: a = 4.909 Å
Tm ×4 at 0.0000 0.0000 0.0000; neighbours 12 Tm at 3.47 Å
Volume 29.6 Å³ per formula unit, formation energy 1 kcal/mol
Same arrangement of atoms: Pr, Pb, Zr, Au